Relaxed crystal structures (calculated, ±0.05 eV per atom)

CeAg
Space group Pm-3m (No. 221), 2 atoms in the conventional cell
Cell: a = 3.742 Å
Ce ×1 at 0.5000 0.5000 0.5000; neighbours 8 Ag at 3.24 Å, 6 Ce at 3.74 Å
Ag ×1 at 0.0000 0.0000 0.0000; neighbours 8 Ce at 3.24 Å
Volume 52.4 Å³ per formula unit, formation energy -0.37 eV per formula unit
Same arrangement of atoms: MgAc, NdTl, EuTl, TiZn

SrZnLaNbO6
Space group F-43m (No. 216), 40 atoms in the conventional cell
Cell: a = 7.955 Å
Sr ×4 at 0.7500 0.7500 0.2500; neighbours 12 O at 2.81 Å
La ×4 at 0.7500 0.7500 0.7500; neighbours 12 O at 2.81 Å
Nb ×4 at 0.0000 0.5000 0.5000; neighbours 6 O at 1.95 Å
Zn ×4 at 0.5000 0.5000 0.5000; neighbours 6 O at 2.03 Å
O ×24 at 0.2546 0.0000 0.5000; neighbours 1 Nb at 1.95 Å, 1 Zn at 2.03 Å, 2 La at 2.81 Å, 2 Sr at 2.81 Å
Volume 125.9 Å³ per formula unit, formation energy -30.12 eV per formula unit
Same arrangement of atoms: NaPrFeZrO6, BaEuBiSnO6, KMgLaWO6, NaSrPrBiO6

Li7Co3Mn2O12
Space group C2/m (No. 12), 48 atoms in the conventional cell
Cell: a = 14.978 Å, b = 2.826 Å, c = 9.588 Å, β = 100.28 °
Li ×4 at 0.0715 0.0000 0.2223; neighbours 6 O at 1.96–2.40 Å
Li ×4 at 0.2485 0.5000 0.2333; neighbours 6 O at 1.93–2.22 Å
Li ×4 at 0.4134 0.0000 0.2318; neighbours 6 O at 1.90–2.32 Å
Li ×2 at 0.0000 0.5000 0.0000; neighbours 6 O at 2.06 Å
Mn ×4 at 0.1652 0.5000 0.4970; neighbours 6 O at 1.83–1.97 Å
Co ×4 at 0.1642 0.0000 0.9979; neighbours 6 O at 1.83–1.97 Å
Co ×2 at 0.5000 0.5000 0.5000; neighbours 6 O at 2.04–2.12 Å
O ×4 at 0.2104 0.0000 0.3921; neighbours 3 Mn at 1.93–1.97 Å, 3 Li at 2.22–2.40 Å
O ×4 at 0.0537 0.0000 0.8812; neighbours 1 Co at 1.83 Å, 5 Li at 1.90–2.07 Å
O ×4 at 0.3650 0.5000 0.3875; neighbours 2 Mn at 1.90 Å, 3 Li at 2.08–2.27 Å, 1 Co at 2.12 Å
O ×4 at 0.0527 0.5000 0.3837; neighbours 1 Mn at 1.83 Å, 2 Co at 2.04 Å, 3 Li at 2.15–2.32 Å
O ×4 at 0.3689 0.0000 0.8893; neighbours 2 Co at 1.90 Å, 4 Li at 1.93–2.07 Å
O ×4 at 0.2112 0.5000 0.8928; neighbours 3 Co at 1.94–1.97 Å, 3 Li at 2.02 Å
Volume 199.7 Å³ per formula unit, formation energy -44.63 eV per formula unit

C2N2S
Space group Pbca (No. 61), 40 atoms in the conventional cell
Cell: a = 6.651 Å, b = 12.186 Å, c = 8.496 Å
C ×8 at 0.6095 0.1116 0.5986; neighbours 1 N at 1.16 Å, 1 S at 1.70 Å
C ×8 at 0.7419 0.3653 0.8244; neighbours 1 N at 1.16 Å, 1 S at 1.70 Å
S ×8 at 0.1623 0.6228 0.9907; neighbours 2 C at 1.70 Å
N ×8 at 0.3180 0.8576 0.8033; neighbours 1 C at 1.16 Å
N ×8 at 0.4585 0.1040 0.6660; neighbours 1 C at 1.16 Å
Volume 86.1 Å³ per formula unit, formation energy 3.12 eV per formula unit

VAu2
Space group Cmcm (No. 63), 12 atoms in the conventional cell
Cell: a = 8.391 Å, b = 4.836 Å, c = 4.659 Å
V ×4 at 0.0000 0.1811 0.7500; neighbours 10 Au at 2.76–2.82 Å, 2 V at 2.91 Å
Au ×8 at 0.8364 0.6866 0.7500; neighbours 7 Au at 2.75–2.95 Å, 5 V at 2.76–2.82 Å
Volume 47.3 Å³ per formula unit, formation energy -0.25 eV per formula unit

LiMn6O4F8
Space group P1 (No. 1), 19 atoms in the conventional cell
Cell: a = 5.219 Å, b = 5.754 Å, c = 7.916 Å, α = 84.68 °, β = 87.33 °, γ = 80.74 °
Li ×1 at 0.7501 0.1192 0.7520; neighbours 3 F at 1.91 Å, 1 O at 1.91 Å
Mn ×1 at 0.5111 0.5218 0.0068; neighbours 2 O at 1.84–1.87 Å, 4 F at 1.93–2.25 Å
Mn ×1 at 0.5662 0.2017 0.3344; neighbours 3 O at 1.78–1.92 Å, 2 F at 1.97–2.25 Å
Mn ×1 at 0.4597 0.7964 0.6670; neighbours 2 O at 1.86–1.88 Å, 4 F at 1.87–2.30 Å
Mn ×1 at 0.9305 0.6506 0.3208; neighbours 2 O at 1.99–2.07 Å, 4 F at 2.12–2.39 Å
Mn ×1 at 0.1939 0.3557 0.6404; neighbours 2 O at 1.99–2.27 Å, 4 F at 2.12–2.45 Å
Mn ×1 at 0.0499 0.0708 0.0546; neighbours 4 F at 2.01–2.26 Å, 1 O at 2.01 Å
O ×1 at 0.8362 0.9979 0.2644; neighbours 3 Mn at 1.78–2.01 Å
O ×1 at 0.6695 0.4782 0.2131; neighbours 3 Mn at 1.84–2.07 Å
O ×1 at 0.5389 0.0868 0.5673; neighbours 3 Mn at 1.88–2.27 Å, 1 Li at 1.91 Å
O ×1 at 0.3614 0.5364 0.7951; neighbours 3 Mn at 1.86–1.99 Å
F ×1 at 0.8184 0.5477 0.5741; neighbours 3 Mn at 2.12–2.30 Å
F ×1 at 0.8130 0.3324 0.9106; neighbours 1 Li at 1.91 Å, 2 Mn at 1.93–2.08 Å
F ×1 at 0.6388 0.8442 0.8659; neighbours 1 Li at 1.91 Å, 2 Mn at 1.93–2.25 Å
F ×1 at 0.2734 0.7279 0.4868; neighbours 3 Mn at 1.87–2.45 Å
F ×1 at 0.3778 0.2002 0.0849; neighbours 3 Mn at 2.01–2.25 Å
F ×1 at 0.1990 0.3383 0.3744; neighbours 3 Mn at 1.97–2.12 Å
F ×1 at 0.1163 0.0363 0.7732; neighbours 1 Li at 1.91 Å, 3 Mn at 2.12–2.26 Å
F ×1 at 0.2015 0.7097 0.0975; neighbours 3 Mn at 1.94–2.25 Å
Volume 233.5 Å³ per formula unit, formation energy -47.67 eV per formula unit